## Crystal structures (calculated, ±5 kJ/mol per atom)

ScH4NF4
Space group Pnma (No. 62), 80 atoms in the conventional cell
Cell: a = 13.443 Å, b = 7.783 Å, c = 8.063 Å
Sc ×8 at 0.2506 0.4999 0.6252; neighbours 6 F at 1.98–2.03 Å
H ×8 at 0.0357 0.6407 0.6241; neighbours 1 N at 1.03 Å
H ×4 at 0.9488 0.7500 0.7273; neighbours 1 N at 1.02 Å
H ×4 at 0.9479 0.7500 0.5223; neighbours 1 N at 1.02 Å
H ×4 at 0.5536 0.2500 0.5224; neighbours 1 N at 1.02 Å
H ×8 at 0.4666 0.3592 0.6259; neighbours 1 N at 1.03 Å
H ×4 at 0.5545 0.2500 0.7275; neighbours 1 N at 1.02 Å
N ×4 at 0.9928 0.7500 0.6243; neighbours 4 H at 1.02 Å
N ×4 at 0.5096 0.2500 0.6255; neighbours 4 H at 1.02 Å
F ×4 at 0.2865 0.2500 0.5927; neighbours 2 Sc at 2.02 Å
F ×8 at 0.1063 0.4456 0.6226; neighbours 1 Sc at 1.98 Å
F ×8 at 0.3949 0.5540 0.6275; neighbours 1 Sc at 1.99 Å
F ×4 at 0.2150 0.7500 0.6576; neighbours 2 Sc at 2.02 Å
F ×8 at 0.2523 0.4665 0.8752; neighbours 2 Sc at 2.03 Å
Volume 105.5 Å³ per formula unit, formation energy -2200 kJ/mol

---

ScH8N3F6
Space group P2_1 (No. 4), 36 atoms in the conventional cell
Cell: a = 6.707 Å, b = 6.544 Å, c = 9.916 Å, β = 93.85 °
Sc ×2 at 0.8015 0.9867 0.7442; neighbours 5 F at 1.93–2.00 Å
H ×2 at 0.3183 0.0553 0.4383; neighbours 1 N at 1.02 Å
H ×2 at 0.6811 0.4077 0.9087; neighbours 1 N at 1.03 Å
H ×2 at 0.3822 0.9069 0.5719; neighbours 1 N at 1.02 Å
H ×2 at 0.7689 0.4536 0.0700; neighbours 1 N at 1.03 Å
H ×2 at 0.2050 0.8263 0.4592; neighbours 1 N at 1.03 Å
H ×2 at 0.6841 0.6476 0.9694; neighbours 1 N at 1.03 Å
H ×2 at 0.1539 0.0228 0.5557; neighbours 1 N at 1.03 Å
H ×2 at 0.5239 0.4732 0.0255; neighbours 1 N at 1.03 Å
N ×2 at 0.3069 0.5014 0.7394; neighbours 1 F at 1.32 Å
N ×2 at 0.2665 0.9542 0.5066; neighbours 4 H at 1.02 Å
N ×2 at 0.6651 0.4960 0.9935; neighbours 4 H at 1.03 Å
F ×2 at 0.6197 0.8020 0.6420; neighbours 1 Sc at 1.95 Å
F ×2 at 0.3059 0.7575 0.2267; neighbours 1 Sc at 1.94 Å
F ×2 at 0.9070 0.0984 0.5761; neighbours 1 Sc at 1.99 Å
F ×2 at 0.2999 0.3961 0.0799; neighbours 1 Sc at 2.00 Å
F ×2 at 0.2324 0.3153 0.7502; neighbours 1 N at 1.32 Å
F ×2 at 0.9305 0.3984 0.1998; neighbours 1 Sc at 1.93 Å
Volume 217.1 Å³ per formula unit, formation energy -2433 kJ/mol